## Crystal structures (calculated, ±3 kJ/mol per atom)

### Na3Y2Sn2P5SO24
Space group P1 (No. 1), 111 atoms in the conventional cell
Cell: a = 8.788 Å, b = 8.821 Å, c = 22.362 Å, α = 89.77 °, β = 89.93 °, γ = 60.18 °
Na: neighbours 6 to 8 O at 2.26–2.90 Å
Y: neighbours 6 to 7 O at 2.12–3.15 Å
Sn: neighbours 6 O at 1.97–2.15 Å
P: neighbours 4 O at 1.50–1.57 Å
S: neighbours 4 O at 1.45–1.48 Å
O: neighbours 0 to 1 S at 1.45–1.48 Å, 0 to 1 Sn at 1.97–2.15 Å, 0 to 1 P at 1.50–1.57 Å, 0 to 2 Na at 2.26–2.90 Å, 0 to 2 Y at 2.12–3.15 Å
Volume 501.3 Å³ per formula unit, formation energy -9334 kJ/mol

### NaZn2Sn2PS5O24
Space group P1 (No. 1), 105 atoms in the conventional cell
Cell: a = 8.337 Å, b = 8.337 Å, c = 22.425 Å, α = 89.76 °, β = 89.71 °, γ = 60.14 °
Na: neighbours 6 to 7 O at 2.32–3.00 Å
Zn: neighbours 5 to 6 O at 1.90–2.20 Å
Sn: neighbours 6 O at 1.97–2.10 Å
P: neighbours 4 O at 1.49–1.58 Å
S: neighbours 4 O at 1.42–1.52 Å
O: neighbours 0 to 1 P at 1.49–1.58 Å, 0 to 1 Sn at 1.97–2.10 Å, 0 to 1 S at 1.42–1.52 Å, 0 to 1 Zn at 1.90–2.20 Å, 0 to 1 Na at 2.32–3.00 Å
Volume 450.5 Å³ per formula unit, formation energy -6052 kJ/mol